Polymorphs of CuCrO2 (computed, machine-learned potential, ±0.6 kcal/mol)

a) R-3m, 43.4 Å³ per formula unit, energy above the lowest 0.0 kcal/mol
   Cr: 6 O at 1.98 Å
   Cu: 2 O at 1.84 Å
   O: 1 Cu at 1.84 Å, 3 Cr at 1.98 Å

b) P6_3/mmc, 43.4 Å³ per formula unit, energy above the lowest 0.0 kcal/mol
   Cr: 6 O at 1.98 Å
   Cu: 2 O at 1.84 Å
   O: 1 Cu at 1.84 Å, 3 Cr at 1.98 Å

* * *

Crystal structures (±0.05 eV per atom)

### ZnCu3CrSe4
Space group P-43m (No. 215), 9 atoms in the conventional cell
Cell: a = 5.637 Å
Zn ×1 at 0.5000 0.5000 0.5000; neighbours 4 Se at 2.45 Å
Cr ×1 at 0.0000 0.0000 0.0000; neighbours 4 Se at 2.43 Å
Cu ×3 at 0.0000 0.5000 0.0000; neighbours 4 Se at 2.44 Å
Se ×4 at 0.2488 0.2488 0.2488; neighbours 1 Cr at 2.43 Å, 3 Cu at 2.44 Å, 1 Zn at 2.45 Å
Volume 179.1 Å³ per formula unit, formation energy -3.21 eV per formula unit
Same arrangement of atoms: CaCoCu3Se4, CdCu3InSe4, ZnCu3GaSe4, TlZnCu3Se4

### ZnCu3Cr8Se16
Space group R3m (No. 160), 84 atoms in the conventional cell
Cell: a = 7.318 Å, c = 35.796 Å
Zn ×3 at 0.0000 0.0000 0.4376; neighbours 4 Se at 2.41 Å
Cr ×3 at 0.3333 0.6667 0.4153; neighbours 6 Se at 2.50–2.52 Å
Cr ×3 at 0.6667 0.3333 0.5839; neighbours 6 Se at 2.50 Å
Cr ×9 at 0.5015 0.0030 0.5009; neighbours 6 Se at 2.50–2.52 Å
Cr ×9 at 0.8345 0.6690 0.6660; neighbours 6 Se at 2.50 Å
Cu ×3 at 0.3333 0.6667 0.6042; neighbours 4 Se at 2.36 Å
Cu ×3 at 0.6667 0.3333 0.3959; neighbours 4 Se at 2.38 Å
Cu ×3 at 0.0000 0.0000 0.5622; neighbours 4 Se at 2.36 Å
Se ×3 at 0.0000 0.0000 0.3700; neighbours 1 Zn at 2.42 Å, 3 Cr at 2.51 Å
Se ×3 at 0.3333 0.6667 0.5382; neighbours 1 Cu at 2.36 Å, 3 Cr at 2.52 Å
Se ×9 at 0.1796 0.3592 0.4600; neighbours 1 Zn at 2.41 Å, 3 Cr at 2.52 Å
Se ×9 at 0.5092 0.0185 0.6262; neighbours 1 Cu at 2.36 Å, 3 Cr at 2.50 Å
Se ×3 at 0.6667 0.3333 0.4623; neighbours 1 Cu at 2.38 Å, 3 Cr at 2.51 Å
Se ×3 at 0.0000 0.0000 0.6282; neighbours 1 Cu at 2.36 Å, 3 Cr at 2.50 Å
Se ×9 at 0.4905 0.9811 0.3732; neighbours 1 Cu at 2.38 Å, 3 Cr at 2.50 Å
Se ×9 at 0.8233 0.6466 0.5410; neighbours 1 Cu at 2.36 Å, 3 Cr at 2.50 Å
Volume 553.4 Å³ per formula unit, formation energy -18.60 eV per formula unit
Same arrangement of atoms: NiCr8Fe3S16, ZnMn3Fe8O16, Co3NiCr8S16, Cu3MnCr8S16

### CrCu2Si
Space group Fm-3m (No. 225), 16 atoms in the conventional cell
Cell: a = 5.856 Å
Cr ×4 at 0.5000 0.5000 0.0000; neighbours 8 Cu at 2.54 Å, 6 Si at 2.93 Å
Cu ×8 at 0.7500 0.7500 0.2500; neighbours 4 Si at 2.54 Å, 4 Cr at 2.54 Å, 6 Cu at 2.93 Å
Si ×4 at 0.0000 0.0000 0.5000; neighbours 8 Cu at 2.54 Å, 6 Cr at 2.93 Å
Volume 50.2 Å³ per formula unit, formation energy 0.56 eV per formula unit
Same arrangement of atoms: VCo2Ga, MgTiIr2, FeIr2Ga, Sc2OsZn

* * *

Crystal structures (±4 kJ/mol per atom)

KNa2CrF6
Space group Fm-3m (No. 225), 40 atoms in the conventional cell
Cell: a = 8.596 Å
K ×4 at 0.0000 0.0000 0.5000; neighbours 6 F at 2.41 Å
Na ×8 at 0.7500 0.2500 0.2500
Cr ×4 at 0.0000 0.5000 0.5000; neighbours 6 F at 1.89 Å
F ×24 at 0.7199 0.0000 0.5000; neighbours 1 Cr at 1.89 Å, 1 K at 2.41 Å
Volume 158.8 Å³ per formula unit, formation energy -2778 kJ/mol

KNiCrOF6
Space group Imma (No. 74), 40 atoms in the conventional cell
Cell: a = 7.308 Å, b = 7.376 Å, c = 10.364 Å
K ×4 at 0.0000 0.0000 0.5000; neighbours 6 F at 2.60–2.64 Å, 2 O at 2.84 Å
Cr ×4 at 0.0000 0.0000 0.0000; neighbours 6 F at 1.90–1.93 Å
Ni ×4 at 0.2500 0.7500 0.7500; neighbours 6 F at 1.98–2.01 Å
O ×4 at 0.0000 0.2500 0.7079; neighbours 2 K at 2.84 Å
F ×16 at 0.3134 0.9441 0.6207; neighbours 1 Cr at 1.90 Å, 1 Ni at 2.01 Å, 1 K at 2.64 Å
F ×4 at 0.0000 0.2500 0.3234; neighbours 2 Ni at 1.98 Å, 2 K at 2.60 Å
F ×4 at 0.5000 0.7500 0.4448; neighbours 2 Cr at 1.93 Å
Volume 139.7 Å³ per formula unit, formation energy -2169 kJ/mol

KCrPO4F
Space group Pna2_1 (No. 33), 64 atoms in the conventional cell
Cell: a = 12.674 Å, b = 6.304 Å, c = 10.491 Å
K ×4 at 0.8956 0.1988 0.6937; neighbours 2 F at 2.66–3.04 Å, 7 O at 2.66–3.05 Å
K ×4 at 0.8801 0.7756 0.9489; neighbours 2 F at 2.63–2.94 Å, 7 O at 2.65–3.47 Å
Cr ×4 at 0.6149 0.9992 0.7479; neighbours 4 O at 1.91–1.98 Å, 2 F at 1.95 Å
Cr ×4 at 0.7529 0.7521 0.4997; neighbours 2 F at 1.93 Å, 4 O at 1.94–1.99 Å
P ×4 at 0.0006 0.6719 0.4978; neighbours 4 O at 1.53 Å
P ×4 at 0.6828 0.5023 0.7477; neighbours 4 O at 1.53–1.54 Å
O ×4 at 0.5102 0.0335 0.8776; neighbours 1 P at 1.54 Å, 1 Cr at 1.91 Å, 2 K at 2.66–2.95 Å
O ×4 at 0.3878 0.3067 0.2740; neighbours 1 P at 1.53 Å, 1 Cr at 1.95 Å, 1 K at 3.47 Å
O ×4 at 0.6127 0.3092 0.7188; neighbours 1 P at 1.54 Å, 1 Cr at 1.98 Å, 2 K at 2.76–2.84 Å
O ×4 at 0.0147 0.5161 0.6093; neighbours 1 P at 1.54 Å, 1 Cr at 1.93 Å, 2 K at 2.66–2.83 Å
O ×4 at 0.9045 0.8141 0.5179; neighbours 1 P at 1.53 Å, 1 Cr at 1.97 Å, 1 K at 3.05 Å
O ×4 at 0.7563 0.4561 0.8611; neighbours 1 P at 1.54 Å, 1 Cr at 1.94 Å, 2 K at 2.71–2.97 Å
O ×4 at 0.0995 0.8097 0.4814; neighbours 1 P at 1.54 Å, 1 Cr at 1.99 Å, 2 K at 2.65–3.02 Å
O ×4 at 0.7432 0.0396 0.1333; neighbours 1 P at 1.54 Å, 1 Cr at 1.94 Å, 2 K at 2.85–3.09 Å
F ×4 at 0.7274 0.0300 0.8736; neighbours 2 Cr at 1.94 Å, 2 K at 2.63–3.04 Å
F ×4 at 0.7722 0.4777 0.1207; neighbours 2 Cr at 1.93–1.96 Å, 2 K at 2.66–2.94 Å
Volume 104.8 Å³ per formula unit, formation energy -2078 kJ/mol

K2Cr2U2O15F2
Space group P2_1/c (No. 14), 92 atoms in the conventional cell
Cell: a = 12.888 Å, b = 9.449 Å, c = 13.034 Å, β = 103.09 °
K ×4 at 0.9145 0.3622 0.5777; neighbours 8 O at 2.70–3.49 Å, 1 F at 2.73 Å
K ×4 at 0.5184 0.6117 0.1757; neighbours 9 O at 2.75–3.40 Å, 1 F at 2.82 Å
U ×4 at 0.7534 0.6783 0.4278; neighbours 5 O at 1.78–2.32 Å, 2 F at 2.35 Å
U ×4 at 0.7536 0.3113 0.2900; neighbours 5 O at 1.79–2.35 Å, 2 F at 2.33–2.35 Å
Cr ×4 at 0.7297 0.4502 0.0217; neighbours 4 O at 1.60–1.67 Å
Cr ×4 at 0.7242 0.5631 0.7084; neighbours 4 O at 1.60–1.68 Å
O ×4 at 0.8919 0.6317 0.4692; neighbours 1 U at 1.80 Å, 2 K at 2.70–2.89 Å
O ×4 at 0.6152 0.7167 0.3824; neighbours 1 U at 1.78 Å, 1 K at 2.88 Å
O ×4 at 0.8924 0.3259 0.3509; neighbours 1 U at 1.79 Å, 1 K at 2.92 Å
O ×4 at 0.6137 0.3015 0.2347; neighbours 1 U at 1.79 Å, 2 K at 2.89–3.20 Å
O ×4 at 0.7959 0.3620 0.1278; neighbours 1 Cr at 1.67 Å, 1 U at 2.35 Å, 1 K at 2.78 Å
O ×4 at 0.7861 0.6058 0.0134; neighbours 1 Cr at 1.65 Å, 1 U at 2.32 Å
O ×4 at 0.7297 0.3561 0.9138; neighbours 1 Cr at 1.66 Å, 1 U at 2.33 Å, 2 K at 3.16–3.49 Å
O ×4 at 0.6089 0.4739 0.0298; neighbours 1 Cr at 1.60 Å, 2 K at 2.77–2.92 Å
O ×4 at 0.7925 0.6666 0.8037; neighbours 1 Cr at 1.67 Å, 1 U at 2.32 Å
O ×4 at 0.7830 0.4041 0.7152; neighbours 1 Cr at 1.68 Å, 1 U at 2.32 Å, 1 K at 2.76 Å
O ×4 at 0.7236 0.6360 0.5930; neighbours 1 Cr at 1.65 Å, 1 U at 2.31 Å
O ×4 at 0.6043 0.5492 0.7217; neighbours 1 Cr at 1.60 Å, 2 K at 2.75–3.40 Å
O ×4 at 0.4574 0.8419 0.0064; neighbours 1 K at 3.07 Å
O ×4 at 1.0000 0.0423 0.5346; neighbours 1 O at 1.21 Å, 1 K at 3.31 Å
O ×4 at 0.0625 0.2906 0.7842; neighbours 1 K at 3.00 Å
F ×4 at 0.7345 0.5552 0.2683; neighbours 2 U at 2.33–2.35 Å, 1 K at 2.82 Å
F ×4 at 0.7287 0.4331 0.4395; neighbours 2 U at 2.35 Å, 1 K at 2.73 Å
Volume 386.5 Å³ per formula unit, formation energy -4500 kJ/mol

K2TlCrF6
Space group Fm-3m (No. 225), 40 atoms in the conventional cell
Cell: a = 8.919 Å
K ×8 at 0.2500 0.7500 0.7500; neighbours 12 F at 3.17 Å
Tl ×4 at 0.0000 0.0000 0.0000; neighbours 6 F at 2.56 Å
Cr ×4 at 0.5000 0.5000 0.5000; neighbours 6 F at 1.90 Å
F ×24 at 0.7130 0.0000 0.0000; neighbours 1 Cr at 1.90 Å, 1 Tl at 2.56 Å, 4 K at 3.17 Å
Volume 177.4 Å³ per formula unit, formation energy -2654 kJ/mol

Li2CrF6
Space group P2_1/c (No. 14), 18 atoms in the conventional cell
Cell: a = 4.538 Å, b = 4.541 Å, c = 9.816 Å, β = 116.61 °
Li ×4 at 0.3492 0.4986 0.3354; neighbours 6 F at 1.93–2.09 Å
Cr ×2 at 0.0000 0.0000 0.5000; neighbours 6 F at 1.80–1.85 Å
F ×4 at 0.9560 0.8084 0.6501; neighbours 1 Cr at 1.80 Å, 2 Li at 2.01–2.09 Å
F ×4 at 0.7210 0.2185 0.0013; neighbours 1 Cr at 1.80 Å, 2 Li at 2.00–2.03 Å
F ×4 at 0.3478 0.3068 0.1549; neighbours 1 Cr at 1.85 Å, 2 Li at 1.93–1.97 Å
Volume 90.4 Å³ per formula unit, formation energy -2494 kJ/mol

* * *

Lowest-energy products of mixtures of solids, 0 K

CrF3 + TlF3: no products of lower energy found

PI3 + PmI3: no products of lower energy found

* * *

Polymorphs of Cr4OF11 (±2 kcal/mol)

1) C2, 181.9 Å³ per formula unit, energy above the lowest 0.3 kcal/mol
   Cr: 0 to 1 O at 1.69–1.90 Å, 5 to 6 F at 1.88–1.98 Å
   O: 2 Cr at 1.69–1.90 Å
   F: 2 Cr at 1.88–1.98 Å
2) P1, 181.7 Å³ per formula unit, energy above the lowest 0.2 kcal/mol
   Cr: 0 to 1 O at 1.69–1.90 Å, 5 to 6 F at 1.89–1.98 Å
   O: 2 Cr at 1.69–1.90 Å
   F: 2 Cr at 1.89–1.98 Å
3) P1, 181.7 Å³ per formula unit, energy above the lowest 0.7 kcal/mol
   Cr: 5 to 6 F at 1.89–1.98 Å, 0 to 1 O at 1.69–1.92 Å
   O: 2 Cr at 1.69–1.92 Å
   F: 2 Cr at 1.89–1.98 Å
4) P1, 181.8 Å³ per formula unit, energy above the lowest 1.0 kcal/mol
   Cr: 5 to 6 F at 1.88–1.97 Å, 0 to 1 O at 1.69–1.93 Å
   O: 2 Cr at 1.69–1.93 Å
   F: 2 Cr at 1.88–1.97 Å
5) P-1, 181.8 Å³ per formula unit, energy above the lowest 0.1 kcal/mol
   Cr: 0 to 1 O at 1.69–1.90 Å, 5 to 6 F at 1.88–1.97 Å
   O: 2 Cr at 1.69–1.90 Å
   F: 2 Cr at 1.88–1.97 Å
6) P1, 181.9 Å³ per formula unit, energy above the lowest 0.0 kcal/mol
   Cr: 0 to 1 O at 1.69–1.89 Å, 5 to 6 F at 1.87–2.01 Å
   O: 2 Cr at 1.69–1.89 Å
   F: 2 Cr at 1.87–2.01 Å
7) C2, 181.8 Å³ per formula unit, energy above the lowest 0.1 kcal/mol
   Cr: 0 to 1 O at 1.69–1.89 Å, 5 to 6 F at 1.87–1.99 Å
   O: 2 Cr at 1.69–1.89 Å
   F: 2 Cr at 1.87–1.99 Å

* * *

Polymorphs of CrF5 (±0.9 kcal/mol)

a) C2/m, 100.5 Å³ per formula unit, relative energy 41.4 kcal/mol; a = 8.360 Å, b = 8.737 Å, c = 2.937 Å, β = 110.5 °
   Cr (0.000, 0.000, 0.000): 6 F at 1.73–1.92 Å
   F (0.654, 0.500, 0.660): 2 Cr at 1.89–1.92 Å
   F (0.000, 0.802, 0.000): 1 Cr at 1.73 Å
   F (0.000, 0.500, 0.500): no near neighbours

b) C2/c, 85.6 Å³ per formula unit, relative energy 7.6 kcal/mol; a = 8.116 Å, b = 5.163 Å, c = 8.592 Å, β = 108.1 °
   Cr (0.500, 0.223, 0.250): 5 F at 1.66–1.74 Å
   F (0.186, 0.113, 0.843): 1 Cr at 1.70 Å
   F (0.950, 0.245, 0.932): 1 Cr at 1.74 Å
   F (0.500, 0.098, 0.750): 1 Cr at 1.66 Å

c) P2_1/c, 77.5 Å³ per formula unit, relative energy 10.4 kcal/mol; a = 4.926 Å, b = 9.310 Å, c = 7.333 Å, β = 112.8 °
   Cr (0.855, 0.744, 0.627): 6 F at 1.69–2.08 Å
   F (0.543, 0.847, 0.586): 1 Cr at 1.74 Å
   F (0.642, 0.615, 0.477): 1 Cr at 1.69 Å
   F (0.933, 0.393, 0.800): 1 Cr at 1.69 Å
   F (0.833, 0.141, 0.838): 1 Cr at 1.75 Å
   F (0.863, 0.685, 0.860): 2 Cr at 1.78–2.08 Å

d) Pbcm, 78.7 Å³ per formula unit, relative energy 0.0 kcal/mol; a = 7.625 Å, b = 7.526 Å, c = 5.486 Å
   Cr (0.243, 0.588, 0.250): 6 F at 1.69–1.95 Å
   F (0.969, 0.477, 0.750): 1 Cr at 1.69 Å
   F (0.581, 0.224, 0.250): 1 Cr at 1.69 Å
   F (0.843, 0.250, 0.000): 2 Cr at 1.95 Å
   F (0.313, 0.448, 0.026): 1 Cr at 1.70 Å

e) P-1, 122.8 Å³ per formula unit, relative energy 40.2 kcal/mol; a = 2.933 Å, b = 5.177 Å, c = 16.807 Å, α = 90.0 °, β = 90.9 °, γ = 105.8 °
   Cr (0.000, 0.000, 0.500): 6 F at 1.73–1.90 Å
   Cr (0.500, 0.000, 0.000): 6 F at 1.72–1.90 Å
   F (0.455, 0.409, 0.749): no near neighbours
   F (0.557, 0.126, 0.439): 2 Cr at 1.90 Å
   F (0.365, 0.708, 0.055): 1 Cr at 1.72 Å
   F (0.146, 0.295, 0.555): 1 Cr at 1.73 Å
   F (0.066, 0.129, 0.061): 2 Cr at 1.90 Å

* * *

Average voltages against Li, lowest structures at 0 K (±0.13 V)

composition without Li  step                   Li per unit of it  voltage against Li metal (V)
CrPO4F                  LiCrPO4F to Li2CrPO4F  1 to 2             2.14

* * *

Lowest-energy products of mixtures of solids, 0 K

CrF3 + BaF2 ⟶ BaCrF5
Formation energies (kcal/mol): CrF3 -274; BaF2 -290; BaCrF5 -576.
ΔE = 1×(-576) − 1×(-274) − 1×(-290) = -12 ± 1.2 kcal/mol

ZrS2 + Co: no products of lower energy found

2 Tl2Te3 + 4 Sn ⟶ 3 SnTe + Tl4SnTe3
Formation energies (kcal/mol): Tl2Te3 -19.4; Sn 0.0; SnTe -13.6; Tl4SnTe3 -50.9.
ΔE = 3×(-13.6) + 1×(-50.9) − 2×(-19.4) − 4×(0.0) ≈ -53 ± 12 kcal/mol

3 CCl4 + 4 Pm ⟶ 3 C + 4 PmCl3
Formation energies (kcal/mol): CCl4 -34; Pm 0; C 0; PmCl3 -232.
ΔE = 3×(0) + 4×(-232) − 3×(-34) − 4×(0) = -826 ± 9 kcal/mol

3 Ta2O5 + 7 U ⟶ Ta6O + 7 UO2
Formation energies (kcal/mol): Ta2O5 -495.31; U 0.00; Ta6O -101.38; UO2 -260.55.
ΔE = 1×(-101.38) + 7×(-260.55) − 3×(-495.31) − 7×(0.00) ≈ -439 ± 13 kcal/mol

8 NiTe + 4 Pu ⟶ 5 Ni + Ni3Te2 + 2 Pu2Te3
Formation energies (kcal/mol): NiTe -13.14; Pu 0.00; Ni 0.00; Ni3Te2 -30.69; Pu2Te3 -166.87.
ΔE = 5×(0.00) + 1×(-30.69) + 2×(-166.87) − 8×(-13.14) − 4×(0.00) ≈ -259 ± 18 kcal/mol

BeBr2 + TcBr4: no products of lower energy found

CO2 + Yb2O3: no products of lower energy found

WO2 + BeO: no products of lower energy found

2 Np2O5 + Mo ⟶ MoO2 + 4 NpO2
Formation energies (kcal/mol): Np2O5 -519.9; Mo 0.0; MoO2 -140.5; NpO2 -254.4.
ΔE = 1×(-140.5) + 4×(-254.4) − 2×(-519.9) − 1×(0.0) ≈ -118 ± 7 kcal/mol